Relaxed crystal structures (computed, machine-learned potential, ±0.05 eV per atom)

Na2MoH2O3F4
Space group P2_12_12_1 (No. 19), 48 atoms in the conventional cell
Cell: a = 5.352 Å, b = 5.735 Å, c = 18.887 Å
Na ×4 at 0.7586 0.7583 0.3593
Na ×4 at 0.2346 0.8162 0.2522
Mo ×4 at 0.2636 0.2544 0.3656
H ×4 at 0.8528 0.9894 0.4871
H ×4 at 0.0133 0.7697 0.4925
O ×4 at 0.1372 0.2686 0.4475
O ×4 at 0.5363 0.4046 0.3746
O ×4 at 0.8500 0.8242 0.4773
F ×4 at 0.3619 0.2024 0.2576
F ×4 at 0.3960 0.9434 0.3715
F ×4 at 0.9684 0.0718 0.3232
F ×4 at 0.0754 0.5154 0.3254
Volume 144.9 Å³ per formula unit, formation energy -27.33 eV per formula unit

NaGa11O18
Space group P2_1/m (No. 11), 60 atoms in the conventional cell
Cell: a = 8.545 Å, b = 8.949 Å, c = 9.380 Å, β = 116.06 °
Na ×2 at 0.0263 0.2500 0.0711
Ga ×4 at 0.6802 0.9315 0.0537
Ga ×2 at 0.6741 0.2500 0.0468
Ga ×4 at 0.0138 0.4147 0.3611
Ga ×2 at 0.0005 0.7500 0.3619
Ga ×4 at 0.2869 0.9213 0.2580
Ga ×4 at 0.6298 0.4232 0.3496
Ga ×2 at 0.6506 0.7500 0.5378
O ×4 at 0.8647 0.4154 0.4787
O ×2 at 0.1403 0.2500 0.5111
O ×4 at 0.8929 0.9177 0.2323
O ×2 at 0.8850 0.2500 0.2288
O ×4 at 0.5736 0.4175 0.1321
O ×2 at 0.5759 0.7500 0.1147
O ×4 at 0.2069 0.4060 0.3048
O ×2 at 0.5281 0.2500 0.3799
O ×4 at 0.2567 0.9139 0.0507
O ×4 at 0.5265 0.9085 0.3803
O ×2 at 0.1834 0.7500 0.2821
O ×2 at 0.2677 0.2500 0.0360
Volume 322.2 Å³ per formula unit, formation energy -62.94 eV per formula unit

Sm3NbSe3O4
Space group Pnma (No. 62), 44 atoms in the conventional cell
Cell: a = 6.842 Å, b = 7.698 Å, c = 14.742 Å
Sm ×8 at 0.7146 0.0072 0.8464
Sm ×4 at 0.2804 0.7500 0.9174
Nb ×4 at 0.6771 0.7500 0.0675
Se ×4 at 0.9951 0.7500 0.7707
Se ×4 at 0.0496 0.2500 0.7965
Se ×4 at 0.5000 0.5000 0.5000
O ×4 at 0.3583 0.2500 0.0617
O ×8 at 0.3853 0.0279 0.8865
O ×4 at 0.8688 0.7500 0.4320
Volume 194.1 Å³ per formula unit, formation energy -31.41 eV per formula unit

In4Br7
Space group C2/c (No. 15), 88 atoms in the conventional cell
Cell: a = 13.060 Å, b = 7.462 Å, c = 30.819 Å, β = 98.20 °
In ×8 at 0.0728 0.2482 0.9697
In ×8 at 0.7897 0.2452 0.1267
In ×8 at 0.8599 0.2240 0.3171
In ×4 at 0.0000 0.2022 0.7500
In ×4 at 0.2500 0.7500 0.0000
Br ×8 at 0.8416 0.1580 0.2363
Br ×8 at 0.3139 0.8138 0.6597
Br ×8 at 0.2912 0.0254 0.9497
Br ×8 at 0.9827 0.0109 0.8510
Br ×8 at 0.9277 0.4715 0.8365
Br ×8 at 0.8407 0.9740 0.4505
Br ×8 at 0.0691 0.6974 0.9497
Volume 371.6 Å³ per formula unit, formation energy -9.60 eV per formula unit

Fe13Ge3
Space group Pm-3m (No. 221), 16 atoms in the conventional cell
Cell: a = 5.734 Å
Fe ×8 at 0.2529 0.2529 0.7471
Fe ×3 at 0.5000 0.0000 0.5000
Fe ×1 at 0.5000 0.5000 0.5000
Fe ×1 at 0.0000 0.0000 0.0000
Ge ×3 at 0.5000 0.0000 0.0000
Volume 188.5 Å³ per formula unit, formation energy -0.99 eV per formula unit

BaMg14SnO16
Space group Pm (No. 6), 32 atoms in the conventional cell
Cell: a = 9.081 Å, b = 4.102 Å, c = 10.045 Å, β = 91.11 °
Ba ×1 at 0.4721 0.0000 0.5420
Mg ×1 at 0.0282 0.0000 0.4686
Mg ×1 at 0.5212 0.0000 0.9748
Mg ×1 at 0.9118 0.5000 0.2720
Mg ×1 at 0.1131 0.5000 0.6690
Mg ×1 at 0.5694 0.5000 0.1851
Mg ×1 at 0.4084 0.5000 0.7826
Mg ×1 at 0.7346 0.5000 0.9094
Mg ×1 at 0.8052 0.5000 0.5316
Mg ×1 at 0.2938 0.5000 0.0354
Mg ×1 at 0.2359 0.5000 0.4034
Mg ×1 at 0.7212 0.0000 0.3315
Mg ×1 at 0.8490 0.0000 0.7266
Mg ×1 at 0.3417 0.0000 0.2240
Mg ×1 at 0.2060 0.0000 0.8492
Sn ×1 at 0.9377 0.0000 0.0445
O ×1 at 0.7468 0.0000 0.9144
O ×1 at 0.7895 0.0000 0.5263
O ×1 at 0.2979 0.0000 0.0340
O ×1 at 0.2318 0.0000 0.3914
O ×1 at 0.7052 0.5000 0.3501
O ×1 at 0.8166 0.5000 0.7265
O ×1 at 0.3475 0.5000 0.2317
O ×1 at 0.2068 0.5000 0.8517
O ×1 at 0.8517 0.5000 0.0822
O ×1 at 0.0176 0.5000 0.4606
O ×1 at 0.5217 0.5000 0.9743
O ×1 at 0.3282 0.5000 0.5891
O ×1 at 0.9237 0.0000 0.2612
O ×1 at 0.0675 0.0000 0.6798
O ×1 at 0.5656 0.0000 0.1919
O ×1 at 0.4326 0.0000 0.7851
Volume 374.1 Å³ per formula unit, formation energy -90.22 eV per formula unit